## Relaxed crystal structure (calculated, from a machine-learned potential, ±0.7 kcal/mol per atom)

### V9O20
Space group P1 (No. 1), 29 atoms in the conventional cell
Cell: a = 6.108 Å, b = 6.592 Å, c = 8.387 Å, α = 92.70 °, β = 90.28 °, γ = 100.70 °
V ×1 at 0.8721 0.4694 0.4101; neighbours 6 O at 1.84–2.08 Å, 1 V at 2.82 Å
V ×1 at 0.0917 0.0134 0.4584; neighbours 7 O at 1.95–2.29 Å, 1 V at 2.76 Å
V ×1 at 0.0721 0.2063 0.1754; neighbours 6 O at 1.94–2.38 Å, 1 V at 2.76 Å
V ×1 at 0.6342 0.5504 0.1101; neighbours 6 O at 1.95–2.05 Å
V ×1 at 0.4563 0.5209 0.5322; neighbours 6 O at 1.91–2.11 Å, 1 V at 2.82 Å
V ×1 at 0.5389 0.1014 0.6453; neighbours 7 O at 1.92–2.73 Å, 1 V at 2.87 Å
V ×1 at 0.2915 0.3184 0.8618; neighbours 6 O at 1.70–2.09 Å, 1 V at 2.87 Å
V ×1 at 0.9827 0.9204 0.8168; neighbours 5 O at 1.82–2.00 Å
V ×1 at 0.1937 0.6967 0.1512; neighbours 6 O at 1.66–2.17 Å
O ×1 at 0.9083 0.1974 0.3752; neighbours 3 V at 1.86–1.95 Å
O ×1 at 0.0411 0.6958 0.9358; neighbours 1 O at 1.49 Å, 2 V at 1.91–2.03 Å
O ×1 at 0.0747 0.9216 0.2262; neighbours 3 V at 1.85–2.01 Å
O ×1 at 0.6886 0.3768 0.5856; neighbours 3 V at 1.91–1.96 Å
O ×1 at 0.8179 0.7439 0.9746; neighbours 1 O at 1.49 Å, 2 V at 1.95 Å
O ×1 at 0.6156 0.3901 0.8933; neighbours 1 O at 1.47 Å, 3 V at 1.96–2.73 Å
O ×1 at 0.7977 0.9342 0.6280; neighbours 1 O at 1.50 Å, 3 V at 1.96–2.29 Å
O ×1 at 0.6328 0.5794 0.3432; neighbours 3 V at 1.84–1.96 Å
O ×1 at 0.5373 0.1653 0.8964; neighbours 1 O at 1.47 Å, 2 V at 1.99–2.13 Å
O ×1 at 0.5697 0.8079 0.6467; neighbours 1 O at 1.50 Å, 2 V at 1.98–2.08 Å
O ×1 at 0.3202 0.2469 0.3992; neighbours 1 O at 1.47 Å, 3 V at 1.96–2.38 Å
O ×1 at 0.4570 0.7865 0.1076; neighbours 2 V at 1.66–2.05 Å
O ×1 at 0.2639 0.4859 0.7177; neighbours 2 V at 1.70–1.95 Å
O ×1 at 0.4203 0.0626 0.4171; neighbours 1 O at 1.47 Å, 2 V at 2.01–2.03 Å
O ×1 at 0.3126 0.4141 0.0897; neighbours 4 V at 1.98–2.16 Å
O ×1 at 0.0242 0.1530 0.9468; neighbours 3 V at 1.82–1.95 Å
O ×1 at 0.2055 0.6110 0.3968; neighbours 1 O at 1.48 Å, 3 V at 2.08–2.17 Å
O ×1 at 0.2263 0.0773 0.6878; neighbours 4 V at 1.92–2.09 Å
O ×1 at 0.9188 0.4660 0.1778; neighbours 4 V at 1.97–2.10 Å
O ×1 at 0.0624 0.7114 0.5059; neighbours 1 O at 1.48 Å, 2 V at 1.93–2.02 Å
Volume 331.4 Å³ per formula unit, formation energy -1211 kcal/mol